## Relaxed crystal structures (computed, ±1.2 kcal/mol per atom)

Tb2CuIn3
Space group P3m1 (No. 156), 6 atoms in the conventional cell
Cell: a = 4.662 Å, c = 7.368 Å
Tb ×1 at 0.3333 0.6667 0.7267
Tb ×1 at 0.3333 0.6667 0.2623
In ×1 at 0.6667 0.3333 0.4820
In ×1 at 0.6667 0.3333 0.0476
In ×1 at 0.0000 0.0000 0.9386
Cu ×1 at 0.0000 0.0000 0.5427
Volume 138.7 Å³ per formula unit, formation energy −76 kcal/mol

---

N4O9
Space group P2_1 (No. 4), 26 atoms in the conventional cell
Cell: a = 6.867 Å, b = 4.210 Å, c = 14.000 Å, β = 97.35 °
N ×2 at 0.9246 0.0425 0.7413
N ×2 at 0.5576 0.9668 0.2468
N ×2 at 0.7730 0.4861 0.5004
N ×2 at 0.7781 0.5363 0.9775
O ×2 at 0.7262 0.0714 0.2475
O ×2 at 0.4440 0.0805 0.2978
O ×2 at 0.5086 0.7409 0.1920
O ×2 at 0.6674 0.2580 0.5159
O ×2 at 0.6624 0.7536 0.9525
O ×2 at 0.8957 0.5963 0.5619
O ×2 at 0.8937 0.4294 0.9265
O ×2 at 0.7470 0.5965 0.4173
O ×2 at 0.7734 0.4252 0.0599
Volume 200.7 Å³ per formula unit, formation energy 150 kcal/mol

---

ZnTl3
Space group I4/mmm (No. 139), 8 atoms in the conventional cell
Cell: a = 4.575 Å, c = 9.485 Å
Tl ×4 at 0.0000 0.5000 0.2500
Tl ×2 at 0.0000 0.0000 0.5000
Zn ×2 at 0.0000 0.0000 0.0000
Volume 99.3 Å³ per formula unit, formation energy 12 kcal/mol
Same arrangement of atoms: NaTl3, Sn3Bi, MgHf3, Mg3Cd

---

AgCrS2O8
Space group C2/m (No. 12), 24 atoms in the conventional cell
Cell: a = 7.935 Å, b = 5.129 Å, c = 7.200 Å, β = 91.83 °
Cr ×2 at 0.0000 0.0000 0.0000
Ag ×2 at 0.5000 0.5000 0.5000
S ×4 at 0.3624 0.0000 0.2139
O ×4 at 0.2892 0.0000 0.3935
O ×8 at 0.4723 0.2345 0.1957
O ×4 at 0.2411 0.0000 0.0554
Volume 146.4 Å³ per formula unit, formation energy −440 kcal/mol

---

Cs2Sr2C3O9
Space group I2_13 (No. 199), 64 atoms in the conventional cell
Cell: a = 9.979 Å
Cs ×8 at 0.9444 0.9444 0.9444
Sr ×8 at 0.7040 0.7040 0.7040
C ×12 at 0.7500 0.5943 0.0000
O ×24 at 0.7487 0.5311 0.8881
O ×12 at 0.7500 0.7236 0.0000
Volume 248.4 Å³ per formula unit, formation energy −864 kcal/mol
Same arrangement of atoms: Rb2Sr2C3O9, Cs2Ba2C3O9

---

MgPb2Bi2V2O10
Space group P-1 (No. 2), 17 atoms in the conventional cell
Cell: a = 5.796 Å, b = 6.233 Å, c = 8.466 Å, α = 107.51 °, β = 105.66 °, γ = 99.72 °
Mg ×1 at 0.5000 0.0000 0.0000
V ×2 at 0.7907 0.6485 0.2862
Bi ×2 at 0.5466 0.1688 0.4094
Pb ×2 at 0.9009 0.7094 0.9502
O ×2 at 0.2403 0.0123 0.1193
O ×2 at 0.3318 0.6364 0.8546
O ×2 at 0.8979 0.3048 0.6691
O ×2 at 0.7126 0.6725 0.4737
O ×2 at 0.2995 0.1533 0.8112
Volume 270.2 Å³ per formula unit, formation energy −697 kcal/mol

---

Li7Co3Mn2O12
Space group C2/m (No. 12), 48 atoms in the conventional cell
Cell: a = 14.701 Å, b = 2.822 Å, c = 10.008 Å, β = 108.92 °
Li ×4 at 0.0015 0.5000 0.2857
Li ×4 at 0.3309 0.5000 0.7343
Li ×4 at 0.3378 0.5000 0.2726
Li ×2 at 0.5000 0.5000 0.5000
Mn ×4 at 0.1642 0.5000 0.9969
Co ×4 at 0.1647 0.5000 0.5017
Co ×2 at 0.0000 0.0000 0.0000
O ×4 at 0.4201 0.0000 0.8950
O ×4 at 0.2531 0.5000 0.3920
O ×4 at 0.0853 0.0000 0.8886
O ×4 at 0.4085 0.0000 0.3812
O ×4 at 0.2555 0.5000 0.8921
O ×4 at 0.0929 0.0000 0.3881
Volume 196.4 Å³ per formula unit, formation energy −1028 kcal/mol

---

MgCu2Mn4O8
Space group P-1 (No. 2), 15 atoms in the conventional cell
Cell: a = 5.688 Å, b = 5.713 Å, c = 6.000 Å, α = 117.98 °, β = 108.38 °, γ = 92.11 °
Mg ×1 at 0.0000 0.0000 0.0000
Mn ×2 at 0.5080 0.8325 0.7273
Mn ×1 at 0.0000 0.5000 0.0000
Mn ×1 at 0.0000 0.5000 0.5000
Cu ×1 at 0.0000 0.0000 0.5000
Cu ×1 at 0.5000 0.5000 0.0000
O ×2 at 0.8242 0.2968 0.6014
O ×2 at 0.2305 0.2682 0.9816
O ×2 at 0.2785 0.7576 0.9510
O ×2 at 0.8061 0.7760 0.5849
Volume 159.4 Å³ per formula unit, formation energy −609 kcal/mol